# Crystal structures (calculated, machine-learned potential, ±1.2 kcal/mol per atom)

### V4P3O12
Space group Cc (No. 9), 76 atoms in the conventional cell
Cell: a = 9.355 Å, b = 9.352 Å, c = 10.394 Å, β = 115.82 °
V ×4 at 0.5031 0.6217 0.7514; neighbours 6 O at 1.95–2.09 Å
V ×4 at 0.3531 0.8737 0.4520; neighbours 6 O at 2.10–2.18 Å
V ×4 at 0.3973 0.6269 0.0479; neighbours 6 O at 2.11–2.20 Å
V ×4 at 0.4993 0.1239 0.7489; neighbours 6 O at 2.08–2.12 Å
P ×4 at 0.3006 0.8229 0.7496; neighbours 4 O at 1.52–1.56 Å
P ×4 at 0.1218 0.8760 0.9999; neighbours 4 O at 1.52–1.56 Å
P ×4 at 0.7006 0.9235 0.7505; neighbours 4 O at 1.54 Å
O ×4 at 0.5416 0.5596 0.5898; neighbours 1 P at 1.55 Å, 2 V at 1.95–2.13 Å
O ×4 at 0.3406 0.7682 0.6275; neighbours 1 P at 1.56 Å, 2 V at 2.04–2.12 Å
O ×4 at 0.4148 0.7249 0.8724; neighbours 1 P at 1.56 Å, 2 V at 2.02–2.11 Å
O ×4 at 0.6419 0.5076 0.9177; neighbours 1 P at 1.56 Å, 2 V at 1.96–2.16 Å
O ×4 at 0.6264 0.2938 0.7108; neighbours 1 P at 1.52 Å, 2 V at 2.12–2.20 Å
O ×4 at 0.2869 0.8128 0.0792; neighbours 1 P at 1.52 Å, 2 V at 2.09–2.12 Å
O ×4 at 0.8399 0.9552 0.7122; neighbours 1 P at 1.55 Å, 2 V at 2.09–2.14 Å
O ×4 at 0.5115 0.2576 0.9129; neighbours 1 P at 1.52 Å, 2 V at 2.08–2.10 Å
O ×4 at 0.7138 0.0181 0.8766; neighbours 1 P at 1.54 Å, 2 V at 2.11 Å
O ×4 at 0.6880 0.2345 0.2884; neighbours 1 P at 1.55 Å, 2 V at 2.09–2.16 Å
O ×4 at 0.5454 0.9712 0.6240; neighbours 1 P at 1.54 Å, 2 V at 2.10 Å
O ×4 at 0.3484 0.9785 0.7884; neighbours 1 P at 1.52 Å, 2 V at 2.12–2.18 Å
Volume 204.6 Å³ per formula unit, formation energy -1095 kcal/mol

---

### FeTiP2O8
Space group R3 (No. 146), 108 atoms in the conventional cell
Cell: a = 8.561 Å, c = 20.414 Å
Ti ×3 at 0.6667 0.3333 0.6878; neighbours 6 O at 1.85–2.00 Å
Ti ×3 at 0.6667 0.3333 0.4755; neighbours 6 O at 1.87–2.02 Å
Ti ×3 at 0.6667 0.3333 0.9795; neighbours 6 O at 1.85–2.06 Å
Fe ×3 at 0.6667 0.3333 0.3300; neighbours 6 O at 2.12–2.18 Å
Fe ×3 at 0.6667 0.3333 0.1910; neighbours 6 O at 2.00–2.14 Å
Fe ×3 at 0.6667 0.3333 0.8317; neighbours 6 O at 2.16–2.19 Å
P ×9 at 0.0013 0.2975 0.7519; neighbours 4 O at 1.48–1.55 Å
P ×9 at 0.6234 0.9623 0.9163; neighbours 4 O at 1.51–1.54 Å
O ×9 at 0.8567 0.3376 0.0246; neighbours 1 P at 1.55 Å, 1 Ti at 1.85 Å
O ×9 at 0.1720 0.4840 0.7415; neighbours 1 P at 1.55 Å, 1 Ti at 2.02 Å, 1 Fe at 2.18 Å
O ×9 at 0.9996 0.2085 0.8142; neighbours 1 P at 1.48 Å, 1 Fe at 2.00 Å
O ×9 at 0.8383 0.3293 0.7531; neighbours 1 P at 1.55 Å, 1 Ti at 2.00 Å, 1 Fe at 2.19 Å
O ×9 at 0.5222 0.8573 0.8545; neighbours 1 P at 1.54 Å, 1 Ti at 1.87 Å
O ×9 at 0.8020 0.9722 0.9280; neighbours 1 P at 1.51 Å, 2 Fe at 2.12–2.14 Å
O ×9 at 0.6465 0.1518 0.9091; neighbours 1 P at 1.54 Å, 1 Ti at 2.06 Å, 1 Fe at 2.16 Å
O ×9 at 0.6975 0.1650 0.6416; neighbours 1 P at 1.53 Å, 1 Ti at 1.85 Å
Volume 144.0 Å³ per formula unit, formation energy -713 kcal/mol

---

### CsMg6Mn
Space group Pm (No. 6), 16 atoms in the conventional cell
Cell: a = 9.106 Å, b = 4.884 Å, c = 11.416 Å, β = 111.80 °
Cs ×1 at 0.5223 0.0000 0.0032; neighbours 13 Mg at 3.90–4.29 Å, 2 Mn at 3.90–4.66 Å, 3 Cs at 4.00–4.88 Å
Cs ×1 at 0.8457 0.0000 0.3550; neighbours 13 Mg at 3.78–4.65 Å, 2 Mn at 3.98–4.11 Å, 3 Cs at 4.00–4.88 Å
Mg ×1 at 0.1550 0.0000 0.1468; neighbours 1 Mn at 2.79 Å, 7 Mg at 2.95–3.46 Å, 2 Cs at 4.24–4.31 Å
Mg ×1 at 0.9022 0.0000 0.8933; neighbours 8 Mg at 2.91–3.25 Å, 1 Mn at 2.98 Å, 1 Cs at 4.10 Å
Mg ×1 at 0.1503 0.5000 0.9303; neighbours 8 Mg at 3.00–3.46 Å, 2 Mn at 3.21 Å, 2 Cs at 4.00 Å
Mg ×1 at 0.9073 0.5000 0.6668; neighbours 2 Mn at 2.95 Å, 6 Mg at 3.00–3.17 Å, 2 Cs at 4.18 Å
Mg ×1 at 0.3780 0.5000 0.2150; neighbours 5 Mg at 2.97–3.14 Å, 2 Mn at 2.98 Å, 4 Cs at 3.99–4.65 Å
Mg ×1 at 0.6507 0.5000 0.7923; neighbours 8 Mg at 3.07–3.34 Å, 2 Cs at 3.90 Å
Mg ×1 at 0.7022 0.0000 0.6262; neighbours 8 Mg at 2.91–3.23 Å, 2 Mn at 3.09–3.38 Å, 1 Cs at 3.78 Å
Mg ×1 at 0.3506 0.0000 0.5987; neighbours 2 Mn at 2.86–3.21 Å, 7 Mg at 2.95–3.40 Å, 2 Cs at 4.29–4.40 Å
Mg ×1 at 0.5393 0.5000 0.5034; neighbours 2 Mn at 2.86 Å, 8 Mg at 2.93–3.39 Å, 2 Cs at 4.49 Å
Mg ×1 at 0.1923 0.5000 0.3806; neighbours 6 Mg at 2.94–3.44 Å, 2 Mn at 3.21 Å, 2 Cs at 3.91 Å
Mg ×1 at 0.2563 0.5000 0.6973; neighbours 2 Mn at 2.94 Å, 6 Mg at 2.95–3.44 Å, 2 Cs at 4.21 Å
Mg ×1 at 0.9288 0.5000 0.0808; neighbours 7 Mg at 3.10–3.37 Å, 4 Cs at 4.24 Å
Mn ×1 at 0.4171 0.0000 0.3730; neighbours 9 Mg at 2.79–3.21 Å, 2 Cs at 3.98–4.66 Å
Mn ×1 at 0.1019 0.0000 0.7372; neighbours 9 Mg at 2.94–3.38 Å, 2 Cs at 3.90–4.11 Å
Volume 235.7 Å³ per formula unit, formation energy 37 kcal/mol

---

### DyYC4
Space group Cmmm (No. 65), 12 atoms in the conventional cell
Cell: a = 5.156 Å, b = 6.168 Å, c = 5.151 Å
Dy ×2 at 0.5000 0.5000 0.5000; neighbours 10 C at 2.44–2.66 Å, 8 Y at 3.64–4.02 Å, 4 Dy at 4.02 Å
Y ×2 at 0.5000 0.0000 0.0000; neighbours 10 C at 2.44–2.66 Å, 8 Dy at 3.64–4.02 Å, 4 Y at 4.02 Å
C ×4 at 0.5000 0.6050 0.0000; neighbours 1 C at 1.30 Å, 3 Y at 2.44–2.66 Å, 2 Dy at 2.66 Å
C ×4 at 0.5000 0.1051 0.5000; neighbours 1 C at 1.30 Å, 3 Dy at 2.44–2.66 Å, 2 Y at 2.66 Å
Volume 81.9 Å³ per formula unit, formation energy -50 kcal/mol

---

### Sr3Ti4Ta4O21
Space group C2/c (No. 15), 128 atoms in the conventional cell
Cell: a = 15.474 Å, b = 8.982 Å, c = 11.455 Å, β = 90.05 °
Sr ×8 at 0.8016 0.7897 0.7506; neighbours 12 O at 2.64–3.18 Å
Sr ×4 at 0.0000 0.4119 0.7500; neighbours 12 O at 2.69–3.20 Å
Ta ×8 at 0.1654 0.5053 0.4996; neighbours 6 O at 1.95–2.01 Å
Ta ×8 at 0.1214 0.1239 0.5944; neighbours 6 O at 1.88–2.07 Å
Ti ×8 at 0.8763 0.1257 0.5937; neighbours 6 O at 1.84–2.10 Å
Ti ×8 at 0.0001 0.7521 0.5965; neighbours 6 O at 1.82–2.09 Å
O ×8 at 0.0854 0.6009 0.6082; neighbours 1 Ti at 1.90 Å, 1 Ta at 1.95 Å, 2 Sr at 2.70–2.92 Å
O ×8 at 0.1609 0.3278 0.6067; neighbours 2 Ta at 1.94–2.01 Å, 2 Sr at 2.75–3.08 Å
O ×8 at 0.2590 0.5784 0.6015; neighbours 1 Ti at 1.87 Å, 1 Ta at 1.97 Å, 2 Sr at 2.71–3.17 Å
O ×8 at 0.8422 0.3265 0.6075; neighbours 1 Ti at 1.89 Å, 1 Ta at 1.95 Å, 2 Sr at 2.78–3.03 Å
O ×8 at 0.7437 0.5766 0.6069; neighbours 2 Ta at 1.94–2.00 Å, 2 Sr at 2.68–3.13 Å
O ×8 at 0.9177 0.5987 0.6029; neighbours 1 Ti at 1.88 Å, 1 Ta at 1.98 Å, 2 Sr at 2.70–3.01 Å
O ×8 at 0.5949 0.5949 0.7527; neighbours 1 Ti at 1.84 Å, 1 Ta at 1.88 Å, 2 Sr at 3.18–3.20 Å
O ×4 at 0.0000 0.8022 0.7500; neighbours 2 Ti at 1.82 Å, 2 Sr at 3.07 Å
O ×8 at 0.8956 0.8949 0.5765; neighbours 1 Ta at 1.98 Å, 2 Ti at 2.08–2.10 Å, 1 Sr at 2.64 Å
O ×8 at 0.6045 0.3965 0.5745; neighbours 2 Ti at 1.96–2.09 Å, 1 Ta at 2.07 Å, 1 Sr at 2.65 Å
O ×8 at 0.0005 0.2127 0.5748; neighbours 2 Ti at 1.99–2.09 Å, 1 Ta at 2.05 Å, 1 Sr at 2.69 Å
Volume 398.0 Å³ per formula unit, formation energy -2428 kcal/mol

---

### Sr8Al7
Space group P2_13 (No. 198), 60 atoms in the conventional cell
Cell: a = 12.679 Å
Sr ×4 at 0.8135 0.8135 0.8135; neighbours 6 Al at 3.44–3.46 Å, 9 Sr at 4.04–4.23 Å
Sr ×4 at 0.1839 0.1839 0.1839; neighbours 6 Al at 3.45–3.54 Å, 9 Sr at 4.19–4.37 Å
Sr ×12 at 0.8037 0.5595 0.0054; neighbours 5 Al at 3.32–3.60 Å, 9 Sr at 4.04–4.25 Å
Sr ×12 at 0.5228 0.7040 0.9362; neighbours 6 Al at 3.32–3.61 Å, 9 Sr at 4.08–4.48 Å
Al ×4 at 0.4312 0.4312 0.4312; neighbours 3 Al at 2.74 Å, 6 Sr at 3.39–3.49 Å
Al ×12 at 0.7527 0.1903 0.5763; neighbours 3 Al at 2.70–2.74 Å, 6 Sr at 3.35–3.61 Å
Al ×12 at 0.7526 0.6851 0.5804; neighbours 2 Al at 2.70 Å, 7 Sr at 3.32–3.60 Å
Volume 509.6 Å³ per formula unit, formation energy -77 kcal/mol

---

### Er2C3
Space group I-43d (No. 220), 40 atoms in the conventional cell
Cell: a = 8.062 Å
Er ×16 at 0.1994 0.6994 0.8006; neighbours 9 C at 2.46–2.77 Å, 11 Er at 3.32–3.68 Å
C ×24 at 0.0000 0.7500 0.0418; neighbours 1 C at 1.34 Å, 6 Er at 2.46–2.77 Å
Volume 65.5 Å³ per formula unit, formation energy -47 kcal/mol

---

### TiTaOs2
Space group Fm-3m (No. 225), 16 atoms in the conventional cell
Cell: a = 6.240 Å
Ta ×4 at 0.5000 0.5000 0.5000; neighbours 8 Os at 2.70 Å, 6 Ti at 3.12 Å
Ti ×4 at 0.5000 0.5000 0.0000; neighbours 8 Os at 2.70 Å, 6 Ta at 3.12 Å
Os ×8 at 0.2500 0.7500 0.7500; neighbours 4 Ti at 2.70 Å, 4 Ta at 2.70 Å, 6 Os at 3.12 Å
Volume 60.7 Å³ per formula unit, formation energy -46 kcal/mol


### Y6PdTe2
Space group Pnma (No. 62), 36 atoms in the conventional cell
Cell: a = 21.711 Å, b = 3.994 Å, c = 11.473 Å
Y ×4 at 0.3581 0.7500 0.5585; neighbours 4 Te at 3.11 Å, 12 Y at 3.62–4.46 Å
Y ×4 at 0.8906 0.2500 0.1989; neighbours 2 Pd at 2.91 Å, 1 Te at 3.25 Å, 11 Y at 3.35–4.24 Å
Y ×4 at 0.9940 0.2500 0.8852; neighbours 1 Te at 3.09 Å, 12 Y at 3.32–4.24 Å, 1 Pd at 3.43 Å
Y ×4 at 0.4728 0.7500 0.8806; neighbours 3 Pd at 2.98–3.02 Å, 2 Te at 3.20 Å, 11 Y at 3.59–4.46 Å
Y ×4 at 0.7361 0.2500 0.7641; neighbours 4 Te at 3.04–3.32 Å, 10 Y at 3.48–4.23 Å, 1 Pd at 3.71 Å
Y ×4 at 0.3418 0.2500 0.0228; neighbours 2 Pd at 2.95 Å, 3 Te at 3.06–3.15 Å, 10 Y at 3.36–4.36 Å
Te ×4 at 0.2362 0.7500 0.9514; neighbours 8 Y at 3.11–3.32 Å
Te ×4 at 0.1246 0.7500 0.2636; neighbours 7 Y at 3.04–3.20 Å
Pd ×4 at 0.4252 0.7500 0.1283; neighbours 9 Y at 2.91–3.71 Å
Volume 248.7 Å³ per formula unit, formation energy -195 kcal/mol

---

### LuGa3
Space group Pm-3m (No. 221), 4 atoms in the conventional cell
Cell: a = 4.158 Å
Lu ×1 at 0.5000 0.5000 0.5000; neighbours 12 Ga at 2.94 Å, 6 Lu at 4.16 Å
Ga ×3 at 0.5000 0.0000 0.0000; neighbours 4 Lu at 2.94 Å, 8 Ga at 2.94 Å
Volume 71.9 Å³ per formula unit, formation energy -51 kcal/mol